## Relaxed crystal structures (calculated, ±1.2 kcal/mol per atom)

TlMnH2OF4
Space group C2/c (No. 15), 72 atoms in the conventional cell
Cell: a = 13.626 Å, b = 6.564 Å, c = 10.373 Å, β = 103.29 °
Mn ×4 at 0.7500 0.7500 0.0000
Mn ×4 at 0.5000 0.7444 0.7500
Tl ×8 at 0.5818 0.2384 0.9354
H ×8 at 0.8208 0.9117 0.7999
H ×8 at 0.7057 0.8832 0.7469
O ×8 at 0.7653 0.8188 0.8012
F ×8 at 0.6066 0.7529 0.9366
F ×8 at 0.7507 0.4786 0.9656
F ×8 at 0.5703 0.5457 0.6832
F ×8 at 0.5733 0.9420 0.6873
Volume 112.9 Å³ per formula unit, formation energy -420 kcal/mol

CoOF
Space group Pmn2_1 (No. 31), 18 atoms in the conventional cell
Cell: a = 9.066 Å, b = 4.485 Å, c = 4.462 Å
Co ×4 at 0.1672 0.2176 0.9810
Co ×2 at 0.5000 0.2785 0.0521
O ×4 at 0.3303 0.0640 0.1945
O ×2 at 0.5000 0.5889 0.3103
F ×2 at 0.0000 0.0119 0.2083
F ×4 at 0.8352 0.5315 0.2895
Volume 30.2 Å³ per formula unit, formation energy -107 kcal/mol

Mo3WTe4Se2S2
Space group P3m1 (No. 156), 12 atoms in the conventional cell
Cell: a = 3.353 Å, c = 36.124 Å
Te ×1 at 0.0000 0.0000 0.3316
Te ×1 at 0.0000 0.0000 0.7076
Te ×1 at 0.0000 0.0000 0.2283
Te ×1 at 0.0000 0.0000 0.6044
Mo ×1 at 0.0000 0.0000 0.0991
Mo ×1 at 0.3333 0.6667 0.2800
Mo ×1 at 0.3333 0.6667 0.6560
W ×1 at 0.0000 0.0000 0.4679
Se ×1 at 0.3333 0.6667 0.4223
Se ×1 at 0.3333 0.6667 0.5134
S ×1 at 0.3333 0.6667 0.0575
S ×1 at 0.3333 0.6667 0.1407
Volume 351.7 Å³ per formula unit, formation energy -135 kcal/mol